## Crystal structures (computed, machine-learned potential, ±0.7 kcal/mol per atom)

### WO2
Space group P1 (No. 1), 48 atoms in the conventional cell
Cell: a = 5.592 Å, b = 5.627 Å, c = 19.698 Å, α = 89.76 °, β = 89.89 °, γ = 60.23 °
W ×1; neighbours 6 O at 1.92–2.14 Å, 2 W at 2.47–2.54 Å
W ×1; neighbours 6 O at 2.00–2.13 Å, 3 W at 2.54–2.69 Å
W ×1; neighbours 6 O at 1.92–2.12 Å, 2 W at 2.47–2.53 Å
W ×1; neighbours 6 O at 1.99–2.08 Å, 1 W at 2.52 Å
W ×1; neighbours 6 O at 1.99–2.08 Å, 2 W at 2.53 Å
W ×1; neighbours 6 O at 1.99–2.13 Å, 1 W at 2.69 Å
W ×1; neighbours 6 O at 1.98–2.06 Å, 1 W at 2.51 Å
W ×1; neighbours 6 O at 1.97–2.10 Å, 2 W at 2.53 Å
W ×1; neighbours 6 O at 1.98–2.06 Å, 1 W at 2.50 Å
W ×1; neighbours 6 O at 1.97–2.12 Å, 1 W at 2.52 Å
W ×1; neighbours 6 O at 1.92–2.15 Å, 1 W at 2.50 Å
W ×1; neighbours 6 O at 1.92–2.11 Å, 1 W at 2.59 Å
W ×1; neighbours 6 O at 1.92–2.13 Å, 1 W at 2.59 Å
W ×1; neighbours 6 O at 1.92–2.14 Å, 1 W at 2.51 Å
W ×1; neighbours 6 O at 2.01–2.17 Å, 3 W at 2.53–2.76 Å
W ×1; neighbours 6 O at 1.95–2.05 Å, 1 W at 2.76 Å
O ×1; neighbours 3 W at 2.00–2.05 Å
O ×1; neighbours 2 W at 1.92 Å
O ×1; neighbours 3 W at 2.00–2.03 Å
O ×1; neighbours 3 W at 2.02–2.04 Å
O ×1; neighbours 4 W at 2.12 Å
O ×1; neighbours 3 W at 2.01–2.05 Å
O ×1; neighbours 3 W at 1.99–2.08 Å
O ×1; neighbours 3 W at 1.99–2.01 Å
O ×1; neighbours 3 W at 2.02–2.04 Å
O ×1; neighbours 3 W at 2.01–2.04 Å
O ×1; neighbours 3 W at 2.00–2.04 Å
O ×1; neighbours 3 W at 1.99–2.09 Å
O ×1; neighbours 3 W at 1.92–2.00 Å
O ×1; neighbours 3 W at 1.97–2.10 Å
O ×1; neighbours 3 W at 2.05–2.07 Å
O ×1; neighbours 3 W at 2.03–2.15 Å
O ×1; neighbours 3 W at 2.05–2.12 Å
O ×1; neighbours 3 W at 2.01–2.03 Å
O ×1; neighbours 3 W at 1.99–2.10 Å
O ×1; neighbours 3 W at 1.97–1.99 Å
O ×1; neighbours 3 W at 1.92–1.99 Å
O ×1; neighbours 3 W at 1.92–2.01 Å
O ×1; neighbours 3 W at 2.06–2.14 Å
O ×1; neighbours 2 W at 1.92–1.96 Å
O ×1; neighbours 3 W at 1.98–2.12 Å
O ×1; neighbours 3 W at 1.97–2.01 Å
O ×1; neighbours 3 W at 2.06–2.11 Å
O ×1; neighbours 3 W at 1.93–1.99 Å
O ×1; neighbours 4 W at 2.03–2.17 Å
O ×1; neighbours 3 W at 1.95–2.13 Å
O ×1; neighbours 3 W at 1.94–2.01 Å
O ×1; neighbours 3 W at 1.95–2.07 Å
Volume 33.6 Å³ per formula unit, formation energy -132 kcal/mol

---

### WO2
Space group P4_2/mnm (No. 136), 6 atoms in the conventional cell
Cell: a = 4.936 Å, c = 2.693 Å
W ×2; neighbours 6 O at 1.96–2.04 Å, 2 W at 2.69 Å
O ×4; neighbours 3 W at 1.96–2.04 Å
Volume 32.8 Å³ per formula unit, formation energy -135 kcal/mol